Crystal structures (calculated, ±1.2 kcal/mol per atom)

Ba2InBiS5
Space group Cmc2_1 (No. 36), 36 atoms in the conventional cell
Cell: a = 4.148 Å, b = 18.293 Å, c = 12.674 Å
Ba ×4 at 0.0000 0.3698 0.8090; neighbours 8 S at 3.12–3.60 Å
Ba ×4 at 0.5000 0.1114 0.6866; neighbours 8 S at 3.14–3.35 Å
In ×4 at 0.0000 0.0569 0.9452; neighbours 4 S at 2.42–2.54 Å
Bi ×4 at 0.0000 0.2814 0.5216; neighbours 6 S at 2.57–3.21 Å
S ×4 at 0.5000 0.3582 0.0002; neighbours 1 Bi at 2.57 Å, 4 Ba at 3.19 Å
S ×4 at 0.0000 0.1843 0.8657; neighbours 1 In at 2.54 Å, 2 Bi at 2.93 Å, 3 Ba at 3.35–3.47 Å
S ×4 at 0.5000 0.4952 0.7768; neighbours 1 In at 2.42 Å, 4 Ba at 3.12–3.18 Å
S ×4 at 0.5000 0.2827 0.6656; neighbours 2 Bi at 2.76 Å, 3 Ba at 3.14–3.19 Å
S ×4 at 0.0000 0.4556 0.5531; neighbours 2 In at 2.49 Å, 1 Bi at 3.21 Å, 2 Ba at 3.31–3.60 Å
Volume 240.4 Å³ per formula unit, formation energy -303 kcal/mol

---

Li2VO2F2
Space group P2_1/m (No. 11), 14 atoms in the conventional cell
Cell: a = 6.177 Å, b = 3.781 Å, c = 6.518 Å, β = 114.41 °
Li ×2 at 0.2124 0.7500 0.7791; neighbours 3 F at 1.83–1.95 Å, 2 O at 2.06–2.12 Å
Li ×2 at 0.3956 0.2500 0.6155; neighbours 2 F at 1.81–1.95 Å, 3 O at 1.99–2.29 Å
V ×2 at 0.7884 0.7500 0.8761; neighbours 4 O at 1.68–2.06 Å, 2 F at 1.96–1.98 Å
O ×2 at 0.8499 0.2500 0.9339; neighbours 3 V at 1.93–2.06 Å, 1 Li at 2.06 Å
O ×2 at 0.5039 0.7500 0.6863; neighbours 1 V at 1.68 Å, 4 Li at 1.99–2.29 Å
F ×2 at 0.2800 0.2500 0.8525; neighbours 3 Li at 1.95 Å, 1 V at 1.98 Å
F ×2 at 0.1113 0.2500 0.3733; neighbours 2 Li at 1.81–1.83 Å, 1 V at 1.96 Å
Volume 69.3 Å³ per formula unit, formation energy -452 kcal/mol

---

Cs2NaLaBr6
Space group Fm-3m (No. 225), 40 atoms in the conventional cell
Cell: a = 11.443 Å
Cs ×8 at 0.2500 0.7500 0.2500; neighbours 12 Br at 4.05 Å
Na ×4 at 0.5000 0.5000 0.0000; neighbours 6 Br at 2.83 Å
La ×4 at 0.0000 0.0000 0.5000; neighbours 6 Br at 2.89 Å
Br ×24 at 0.2526 0.0000 0.5000; neighbours 1 Na at 2.83 Å, 1 La at 2.89 Å, 4 Cs at 4.05 Å
Volume 374.6 Å³ per formula unit, formation energy -488 kcal/mol

---

PtC2Cl2O2
Space group P2_1/c (No. 14), 28 atoms in the conventional cell
Cell: a = 7.142 Å, b = 12.654 Å, c = 6.566 Å, β = 105.23 °
Pt ×4 at 0.6086 0.7700 0.2227; neighbours 2 C at 1.90 Å, 2 Cl at 2.29 Å
C ×4 at 0.7964 0.8799 0.2733; neighbours 1 O at 1.13 Å, 1 Pt at 1.90 Å
C ×4 at 0.3902 0.8623 0.1646; neighbours 1 O at 1.13 Å, 1 Pt at 1.91 Å
Cl ×4 at 0.6053 0.1301 0.3357; neighbours 1 Pt at 2.30 Å
Cl ×4 at 0.1330 0.3439 0.7115; neighbours 1 Pt at 2.29 Å
O ×4 at 0.9121 0.5573 0.8031; neighbours 1 C at 1.13 Å
O ×4 at 0.7406 0.4155 0.3726; neighbours 1 C at 1.13 Å
Volume 143.1 Å³ per formula unit, formation energy -120 kcal/mol

---

SrYPd2
Space group R-3m (No. 166), 12 atoms in the conventional cell
Cell: a = 4.779 Å, c = 14.773 Å
Sr ×3 at 0.3333 0.6667 0.6667; neighbours 8 Pd at 3.23 Å, 6 Y at 3.70 Å, 6 Sr at 4.78 Å
Y ×3 at 0.6667 0.3333 0.8333; neighbours 6 Pd at 2.87 Å, 6 Sr at 3.70 Å
Pd ×6 at 0.3333 0.6667 0.8856; neighbours 3 Y at 2.87 Å, 3 Pd at 3.16 Å, 4 Sr at 3.23 Å
Volume 97.4 Å³ per formula unit, formation energy -57 kcal/mol

---

K2P3
Space group Fmmm (No. 69), 40 atoms in the conventional cell
Cell: a = 8.503 Å, b = 9.231 Å, c = 14.117 Å
K ×8 at 0.2500 0.2500 0.7500; neighbours 8 P at 3.38–3.42 Å, 8 K at 4.13–4.62 Å
K ×8 at 0.5000 0.7727 0.0000; neighbours 10 P at 3.31–3.36 Å, 8 K at 4.13–5.03 Å
P ×16 at 0.7813 0.0000 0.9238; neighbours 2 P at 2.15 Å, 6 K at 3.31–3.38 Å
P ×8 at 0.0000 0.0000 0.8466; neighbours 2 P at 2.16 Å, 6 K at 3.32–3.42 Å
Volume 138.5 Å³ per formula unit, formation energy -55 kcal/mol

---

K2LiNdF6
Space group Fm-3m (No. 225), 40 atoms in the conventional cell
Cell: a = 8.512 Å
K ×8 at 0.2500 0.7500 0.7500; neighbours 12 F at 3.01 Å
Li ×4 at 0.5000 0.5000 0.0000; neighbours 6 F at 2.02 Å
Nd ×4 at 0.5000 0.0000 0.0000; neighbours 6 F at 2.23 Å
F ×24 at 0.2622 0.5000 0.0000; neighbours 1 Li at 2.02 Å, 1 Nd at 2.23 Å, 4 K at 3.01 Å
Volume 154.2 Å³ per formula unit, formation energy -806 kcal/mol

---

SrFeSnNbO6
Space group F-43m (No. 216), 40 atoms in the conventional cell
Cell: a = 7.915 Å
Sr ×4 at 0.0000 0.0000 0.0000; neighbours 12 O at 2.80 Å
Nb ×4 at 0.2500 0.7500 0.2500; neighbours 6 O at 1.97 Å
Fe ×4 at 0.2500 0.2500 0.2500; neighbours 6 O at 1.99 Å
Sn ×4 at 0.5000 0.5000 0.5000; neighbours 12 O at 2.80 Å
O ×24 at 0.0014 0.7500 0.2500; neighbours 1 Nb at 1.97 Å, 1 Fe at 1.99 Å, 2 Sn at 2.80 Å, 2 Sr at 2.80 Å
Volume 124.0 Å³ per formula unit, formation energy -546 kcal/mol